Crystal structures (calculated, ±0.05 eV per atom)

### Ce3Ni2Sn7
Space group Cmmm (No. 65), 24 atoms in the conventional cell
Cell: a = 4.542 Å, b = 27.269 Å, c = 4.550 Å
Ce ×2 at 0.0000 0.5000 0.0000; neighbours 12 Sn at 3.21–3.32 Å, 2 Ni at 3.49 Å, 4 Ce at 4.54 Å
Ce ×4 at 0.5000 0.6846 0.5000; neighbours 10 Sn at 3.35–3.48 Å, 4 Ni at 3.56 Å, 6 Ce at 4.23–4.55 Å
Ni ×4 at 0.5000 0.8720 0.0000; neighbours 5 Sn at 2.47–2.51 Å, 5 Ce at 3.49–3.56 Å
Sn ×2 at 0.5000 0.5000 0.5000; neighbours 4 Ce at 3.21 Å, 8 Sn at 3.32 Å
Sn ×4 at 0.5000 0.9112 0.5000; neighbours 2 Ni at 2.51 Å, 6 Sn at 3.21–3.32 Å, 4 Ce at 3.32–3.46 Å
Sn ×4 at 0.5000 0.5887 0.0000; neighbours 2 Ni at 2.51 Å, 6 Sn at 3.21–3.32 Å, 4 Ce at 3.32–3.47 Å
Sn ×4 at 0.5000 0.7812 0.0000; neighbours 1 Ni at 2.47 Å, 2 Sn at 2.84 Å, 6 Ce at 3.35–3.48 Å
Volume 281.8 Å³ per formula unit, formation energy -8.71 eV per formula unit

### CeNiSn2
Space group Cmcm (No. 63), 16 atoms in the conventional cell
Cell: a = 4.428 Å, b = 18.121 Å, c = 4.479 Å
Ce ×4 at 0.0000 0.8913 0.7500; neighbours 10 Sn at 3.35–3.57 Å, 5 Ni at 3.41–3.81 Å, 6 Ce at 4.43–4.53 Å
Ni ×4 at 0.0000 0.6811 0.7500; neighbours 5 Sn at 2.45–2.56 Å, 5 Ce at 3.41–3.81 Å
Sn ×4 at 0.0000 0.5461 0.7500; neighbours 1 Ni at 2.45 Å, 2 Sn at 2.79 Å, 6 Ce at 3.35–3.57 Å
Sn ×4 at 0.5000 0.7506 0.7500; neighbours 4 Ni at 2.55 Å, 4 Sn at 3.15 Å, 4 Ce at 3.38–3.41 Å
Volume 89.8 Å³ per formula unit, formation energy -2.98 eV per formula unit

### CeNi2Sn2
Space group P4/nmm (No. 129), 10 atoms in the conventional cell, origin choice 2
Cell: a = 4.390 Å, c = 10.038 Å
Ce ×2 at 0.7500 0.7500 0.2395; neighbours 9 Ni at 3.25–3.90 Å, 9 Sn at 3.31–3.67 Å, 4 Ce at 4.39 Å
Ni ×2 at 0.7500 0.2500 0.0000; neighbours 4 Sn at 2.53 Å, 4 Ce at 3.25 Å
Ni ×2 at 0.7500 0.7500 0.6278; neighbours 5 Sn at 2.47–2.54 Å, 5 Ce at 3.38–3.90 Å
Sn ×2 at 0.7500 0.2500 0.5000; neighbours 4 Ni at 2.54 Å, 4 Sn at 3.10 Å, 4 Ce at 3.41 Å
Sn ×2 at 0.7500 0.7500 0.8741; neighbours 5 Ni at 2.47–2.53 Å, 5 Ce at 3.31–3.67 Å
Volume 96.7 Å³ per formula unit, formation energy -3.35 eV per formula unit

### CeNiSn
Space group Pnma (No. 62), 12 atoms in the conventional cell
Cell: a = 7.466 Å, b = 4.577 Å, c = 7.496 Å
Ce ×4 at 0.9792 0.2500 0.6970; neighbours 6 Ni at 2.99–3.48 Å, 6 Sn at 3.18–3.32 Å, 8 Ce at 3.75–5.10 Å
Ni ×4 at 0.8101 0.7500 0.9214; neighbours 4 Sn at 2.63–2.81 Å, 6 Ce at 2.99–3.48 Å
Sn ×4 at 0.8142 0.2500 0.0934; neighbours 4 Ni at 2.63–2.81 Å, 6 Ce at 3.18–3.32 Å
Volume 64.0 Å³ per formula unit, formation energy -2.32 eV per formula unit